# Polymorphs of Tm4Zr3O12 (computed, ±12 kJ/mol)

a) P-1, 243.4 Å³ per formula unit, energy above the lowest 0.0 kJ/mol
   Tm: 7 O at 2.19–2.51 Å
   Zr: 6 to 7 O at 2.05–2.94 Å
   O: 1 to 3 Zr at 2.05–2.94 Å, 1 to 3 Tm at 2.19–2.51 Å
b) P-1, 241.8 Å³ per formula unit, energy above the lowest 5.8 kJ/mol
   Tm: 7 O at 2.16–2.59 Å
   Zr: 6 to 7 O at 2.06–2.80 Å
   O: 1 to 3 Zr at 2.06–2.80 Å, 1 to 3 Tm at 2.16–2.59 Å

* * *

# Polymorphs of U (±0.15 kcal/mol)

a) Pnma, 20.6 Å³ per formula unit, energy above the lowest 0.4 kcal/mol
   U: 20 U at 2.66–4.89 Å
   U: 20 U at 2.66–4.82 Å

b) Im-3m, 20.7 Å³ per formula unit, energy above the lowest 3.9 kcal/mol
   U: 26 U at 3.00–4.89 Å

c) P6/mmm, 20.9 Å³ per formula unit, energy above the lowest 8.6 kcal/mol
   U: 20 U at 2.87–4.08 Å

d) Pm-3m, 19.5 Å³ per formula unit, energy above the lowest 7.4 kcal/mol
   U: 26 U at 2.69–4.66 Å

e) Cmcm, 20.4 Å³ per formula unit, energy above the lowest 0.0 kcal/mol
   U: 18 U at 2.68–4.86 Å

f) P4_2nm, 21.0 Å³ per formula unit, energy above the lowest 2.4 kcal/mol
   U: 18 U at 2.79–4.63 Å
   U: 16 U at 2.73–4.81 Å
   U: 15 U at 2.61–4.85 Å
   U: 18 U at 2.61–4.81 Å
   U: 19 U at 2.63–4.85 Å
   U: 19 U at 2.63–4.69 Å

* * *

# EU3, E = Gd, Tb, Dy and Ho, space group I4/mmm (No. 139) (±6 kJ/mol per atom)

compound,a (Å),c (Å),formation energy (kJ/mol)
GdU3,4.582,9.229,151
TbU3,4.556,9.206,135
DyU3,4.561,9.146,128
HoU3,4.559,9.163,131

* * *

# UL3, L = Al, Ga, In and Tl, space group Pm-3m (No. 221) (±1.5 kcal/mol per atom)

compound  a (Å)  formation energy (kcal/mol)
UAl3      4.242  -28
UGa3      4.231  -40
UIn3      4.582  -26
UTl3      4.668  -9

* * *

# UR, R = As, Sb and Bi, space group Fm-3m (No. 225) (±0.07 eV/atom)

compound  a (Å)  R–U distance (Å)  formation energy from the elements (eV/atom)
UAs       5.794  2.90              -1.172
USb       6.212  3.11              -0.662
UBi       6.359  3.18              -0.351

* * *

# Polymorphs of Ag2UW2O10 (±7 meV/atom)

1) P2_1/c, 203.4 Å³ per formula unit, relative energy 0 meV/atom; a = 8.445 Å, b = 7.496 Å, c = 12.913 Å, β = 95.7 °
   U: 7 O at 1.85–2.45 Å
   Ag: 6 O at 2.33–2.70 Å
   W: 6 O at 1.74–2.29 Å
   O: 0 to 2 W at 1.74–2.29 Å, 0 to 2 U at 1.85–2.45 Å, 0 to 3 Ag at 2.33–2.70 Å

2) P2_1/c, 201.5 Å³ per formula unit, relative energy 6 meV/atom; a = 7.583 Å, b = 12.364 Å, c = 8.595 Å, β = 90.2 °
   U: 7 O at 1.81–2.53 Å
   Ag: 6 O at 2.35–2.72 Å
   W: 6 O at 1.74–2.25 Å
   O: 0 to 2 U at 1.81–2.53 Å, 0 to 2 Ag at 2.35–2.72 Å, 0 to 2 W at 1.74–2.25 Å